Polymorphs of K2GeF6 (computed, ±7 meV/atom)

1) P-3m1, 123.1 Å³ per formula unit, energy above the lowest 0 meV/atom; a = 5.569 Å, c = 4.582 Å
   K (0.333, 0.667, 0.697): 12 F at 2.79–2.95 Å
   Ge (0.000, 0.000, 0.000): 6 F at 1.79 Å
   F (0.846, 0.154, 0.781): 1 Ge at 1.79 Å, 4 K at 2.79–2.95 Å
2) P6_3mc, 127.4 Å³ per formula unit, energy above the lowest 4 meV/atom; a = 5.658 Å, c = 9.190 Å
   K (0.000, 0.000, 0.096): 12 F at 2.77–3.05 Å
   K (0.667, 0.333, 0.373): 12 F at 2.79–2.87 Å
   Ge (0.667, 0.333, 0.757): 6 F at 1.79 Å
   F (0.519, 0.481, 0.643): 1 Ge at 1.79 Å, 4 K at 2.79–2.87 Å
   F (0.181, 0.819, 0.365): 1 Ge at 1.79 Å, 4 K at 2.77–3.05 Å

Crystal structures (±0.05 eV per atom)

KGeNO
Space group Pca2_1 (No. 29), 16 atoms in the conventional cell
Cell: a = 5.707 Å, b = 8.048 Å, c = 5.206 Å
K ×4 at 0.5452 0.1363 0.0240; neighbours 5 O at 2.66–3.00 Å, 1 N at 2.84 Å
Ge ×4 at 0.5899 0.5955 0.9927; neighbours 1 O at 1.73 Å, 3 N at 1.85 Å
N ×4 at 0.1265 0.4573 0.6474; neighbours 3 Ge at 1.85 Å, 1 K at 2.84 Å
O ×4 at 0.4730 0.1952 0.5278; neighbours 1 Ge at 1.73 Å, 5 K at 2.66–3.00 Å
Volume 59.8 Å³ per formula unit, formation energy -4.90 eV per formula unit

---

Ba2B2O5
Space group P-1 (No. 2), 18 atoms in the conventional cell
Cell: a = 4.336 Å, b = 6.412 Å, c = 10.248 Å, α = 77.80 °, β = 88.49 °, γ = 86.60 °
Ba ×2 at 0.7367 0.7762 0.4109; neighbours 8 O at 2.62–3.03 Å
Ba ×2 at 0.7834 0.3180 0.9270; neighbours 7 O at 2.59–3.42 Å
B ×2 at 0.6682 0.3555 0.3160; neighbours 3 O at 1.35–1.43 Å
B ×2 at 0.6922 0.8787 0.7926; neighbours 3 O at 1.35–1.43 Å
O ×2 at 0.7764 0.3451 0.4408; neighbours 1 B at 1.36 Å, 3 Ba at 2.62–2.72 Å
O ×2 at 0.8035 0.0761 0.7534; neighbours 1 B at 1.36 Å, 3 Ba at 2.59–2.91 Å
O ×2 at 0.7156 0.5183 0.2112; neighbours 1 B at 1.35 Å, 4 Ba at 2.66–3.42 Å
O ×2 at 0.7151 0.7551 0.9168; neighbours 1 B at 1.35 Å, 3 Ba at 2.66–2.78 Å
O ×2 at 0.4736 0.1855 0.3101; neighbours 2 B at 1.43 Å, 2 Ba at 2.80–3.03 Å
Volume 139.0 Å³ per formula unit, formation energy -27.76 eV per formula unit

---

FeSeO4
Space group Cmcm (No. 63), 24 atoms in the conventional cell
Cell: a = 5.498 Å, b = 8.198 Å, c = 6.539 Å
Fe ×4 at 0.0000 0.5000 0.0000; neighbours 6 O at 2.04–2.17 Å
Se ×4 at 0.0000 0.8524 0.2500; neighbours 4 O at 1.62–1.66 Å
O ×8 at 0.7550 0.9703 0.2500; neighbours 1 Se at 1.66 Å, 2 Fe at 2.17 Å
O ×8 at 0.0000 0.7467 0.0406; neighbours 1 Se at 1.62 Å, 1 Fe at 2.04 Å
Volume 73.7 Å³ per formula unit, formation energy -6.63 eV per formula unit

---

MoRuB2
Space group Pmc2_1 (No. 26), 8 atoms in the conventional cell
Cell: a = 2.953 Å, b = 4.503 Å, c = 5.987 Å
B ×2 at 0.0000 0.6317 0.5306; neighbours 2 B at 1.78 Å, 4 Ru at 2.27 Å, 3 Mo at 2.37–2.46 Å
B ×2 at 0.5000 0.8366 0.4717; neighbours 2 B at 1.78 Å, 3 Ru at 2.27–2.57 Å, 4 Mo at 2.30–2.32 Å
Mo ×2 at 0.0000 0.1231 0.6795; neighbours 7 B at 2.30–2.46 Å, 6 Ru at 2.79–2.85 Å, 4 Mo at 2.95–3.19 Å
Ru ×2 at 0.5000 0.3701 0.3182; neighbours 7 B at 2.27–2.57 Å, 6 Mo at 2.79–2.85 Å, 4 Ru at 2.95–3.21 Å
Volume 39.8 Å³ per formula unit, formation energy -1.08 eV per formula unit

---

MgMn6O10F2
Space group P1 (No. 1), 19 atoms in the conventional cell
Cell: a = 5.003 Å, b = 5.547 Å, c = 7.384 Å, α = 82.10 °, β = 84.70 °, γ = 82.23 °
Mg ×1 at 0.0139 0.0138 0.4893; neighbours 4 O at 1.95–2.01 Å, 2 F at 1.97–2.13 Å
Mn ×1 at 0.4734 0.4758 0.9994; neighbours 6 O at 1.88–2.56 Å
Mn ×1 at 0.5075 0.8348 0.6855; neighbours 4 O at 1.87–1.95 Å, 2 F at 2.22–2.32 Å
Mn ×1 at 0.5200 0.1777 0.3409; neighbours 5 O at 1.87–2.32 Å
Mn ×1 at 0.0156 0.3658 0.6926; neighbours 4 O at 1.83–2.04 Å, 2 F at 2.09–2.23 Å
Mn ×1 at 0.9803 0.6340 0.3133; neighbours 5 O at 1.74–2.03 Å, 1 F at 2.16 Å, 1 Mn at 2.75 Å
Mn ×1 at 0.0026 0.9904 0.0154; neighbours 5 O at 1.80–1.93 Å, 1 F at 2.07 Å, 1 Mn at 2.75 Å
O ×1 at 0.8505 0.3629 0.4513; neighbours 3 Mn at 1.85–2.32 Å, 1 Mg at 1.99 Å
O ×1 at 0.8339 0.6998 0.1045; neighbours 3 Mn at 1.74–2.56 Å
O ×1 at 0.6848 0.1844 0.1026; neighbours 3 Mn at 1.87–1.91 Å
O ×1 at 0.6844 0.5294 0.7766; neighbours 3 Mn at 1.87 Å
O ×1 at 0.6994 0.8638 0.4433; neighbours 3 Mn at 1.94–2.03 Å, 1 Mg at 1.95 Å
O ×1 at 0.3161 0.1407 0.5779; neighbours 3 Mn at 1.94–2.02 Å, 1 Mg at 1.95 Å
O ×1 at 0.3007 0.4535 0.2387; neighbours 3 Mn at 1.85–1.89 Å
O ×1 at 0.2954 0.7881 0.9067; neighbours 3 Mn at 1.87–1.91 Å
O ×1 at 0.1415 0.9326 0.2355; neighbours 2 Mn at 1.80–1.93 Å, 1 Mg at 2.01 Å
O ×1 at 0.1572 0.2728 0.9158; neighbours 3 Mn at 1.83–2.24 Å
F ×1 at 0.8436 0.0119 0.7641; neighbours 3 Mn at 2.07–2.23 Å, 1 Mg at 2.13 Å
F ×1 at 0.1793 0.6726 0.5540; neighbours 1 Mg at 1.97 Å, 3 Mn at 2.09–2.32 Å
Volume 200.6 Å³ per formula unit, formation energy -40.07 eV per formula unit

---

TmNiSi2
Space group Cmcm (No. 63), 16 atoms in the conventional cell
Cell: a = 3.902 Å, b = 16.548 Å, c = 3.882 Å
Tm ×4 at 0.5000 0.3941 0.2500; neighbours 10 Si at 2.96–3.10 Å, 5 Ni at 2.98–3.63 Å, 6 Tm at 3.88–4.01 Å
Si ×4 at 0.5000 0.0400 0.2500; neighbours 1 Ni at 2.23 Å, 2 Si at 2.35 Å, 6 Tm at 2.96–3.10 Å
Si ×4 at 0.0000 0.2501 0.2500; neighbours 4 Ni at 2.30 Å, 4 Tm at 3.08 Å
Ni ×4 at 0.5000 0.1749 0.2500; neighbours 5 Si at 2.23–2.31 Å, 5 Tm at 2.98–3.63 Å
Volume 62.7 Å³ per formula unit, formation energy -3.28 eV per formula unit

---

Li2S
Space group R3m (No. 160), 99 atoms in the conventional cell
Cell: a = 3.950 Å, c = 109.239 Å
Li ×3 at 0.6667 0.3333 0.0114; neighbours 3 S at 2.59 Å
Li ×3 at 0.0000 0.0000 0.0422; neighbours 3 S at 2.61 Å
Li ×3 at 0.0000 0.0000 0.0214; neighbours 4 S at 2.34–2.49 Å
Li ×3 at 0.3333 0.6667 0.0520; neighbours 4 S at 2.34–2.51 Å
Li ×3 at 0.3333 0.6667 0.0723; neighbours 3 S at 2.56 Å
Li ×3 at 0.3333 0.6667 0.1001; neighbours 4 S at 2.41–2.46 Å
Li ×3 at 0.6667 0.3333 0.0842; neighbours 4 S at 2.42–2.47 Å
Li ×3 at 0.6667 0.3333 0.1299; neighbours 4 S at 2.43 Å
Li ×3 at 0.0000 0.0000 0.1599; neighbours 4 S at 2.43 Å
Li ×3 at 0.0000 0.0000 0.1146; neighbours 4 S at 2.43–2.50 Å
Li ×3 at 0.3333 0.6667 0.1448; neighbours 4 S at 2.42–2.47 Å
Li ×3 at 0.3333 0.6667 0.1900; neighbours 4 S at 2.43 Å
Li ×3 at 0.6667 0.3333 0.1748; neighbours 4 S at 2.42–2.47 Å
Li ×3 at 0.6667 0.3333 0.2200; neighbours 4 S at 2.43 Å
Li ×3 at 0.0000 0.0000 0.2049; neighbours 4 S at 2.42–2.47 Å
Li ×3 at 0.0000 0.0000 0.2501; neighbours 4 S at 2.43 Å
Li ×3 at 0.3333 0.6667 0.2349; neighbours 4 S at 2.42–2.47 Å
Li ×3 at 0.3333 0.6667 0.2801; neighbours 4 S at 2.43 Å
Li ×3 at 0.6667 0.3333 0.2650; neighbours 4 S at 2.42–2.47 Å
Li ×3 at 0.6667 0.3333 0.3107; neighbours 4 S at 2.46–2.47 Å
Li ×3 at 0.0000 0.0000 0.2951; neighbours 4 S at 2.42–2.48 Å
Li ×3 at 0.3333 0.6667 0.3242; neighbours 4 S at 2.38–2.49 Å
S ×3 at 0.0000 0.0000 0.0001; neighbours 8 Li at 2.34–2.59 Å
S ×3 at 0.3333 0.6667 0.0306; neighbours 7 Li at 2.34–2.61 Å
S ×3 at 0.6667 0.3333 0.0616; neighbours 7 Li at 2.47–2.56 Å
S ×3 at 0.3333 0.6667 0.1221; neighbours 8 Li at 2.41–2.47 Å
S ×3 at 0.0000 0.0000 0.0917; neighbours 7 Li at 2.42–2.50 Å
S ×3 at 0.6667 0.3333 0.1522; neighbours 8 Li at 2.42–2.47 Å
S ×3 at 0.3333 0.6667 0.2123; neighbours 8 Li at 2.42–2.47 Å
S ×3 at 0.6667 0.3333 0.2424; neighbours 8 Li at 2.42–2.47 Å
S ×3 at 0.0000 0.0000 0.1823; neighbours 8 Li at 2.42–2.47 Å
S ×3 at 0.0000 0.0000 0.2724; neighbours 8 Li at 2.42–2.48 Å
S ×3 at 0.3333 0.6667 0.3024; neighbours 8 Li at 2.38–2.46 Å
Volume 44.7 Å³ per formula unit, formation energy -4.40 eV per formula unit

---

CrFeO3
Space group P1 (No. 1), 80 atoms in the conventional cell
Cell: a = 9.010 Å, b = 9.787 Å, c = 9.934 Å, α = 91.60 °, β = 92.90 °, γ = 92.65 °
Cr: neighbours 5 to 6 O at 1.74–2.45 Å, 0 to 2 Cr at 2.42–2.52 Å
Fe: neighbours 4 to 6 O at 1.83–2.54 Å
O: neighbours 0 to 4 Cr at 1.74–2.45 Å, 0 to 4 Fe at 1.83–2.54 Å
Volume 54.6 Å³ per formula unit, formation energy -8.62 eV per formula unit